## Relaxed crystal structure (calculated, from a machine-learned potential, ±3 kJ/mol per atom)

### Na4CoO3
Space group Cc (No. 9), 32 atoms in the conventional cell
Cell: a = 10.937 Å, b = 5.728 Å, c = 8.087 Å, β = 113.90 °
Na ×4 at 0.5849 0.3407 0.0667; neighbours 4 O at 2.28–2.35 Å
Na ×4 at 0.9891 0.6581 0.3821; neighbours 3 O at 2.20–2.27 Å
Na ×4 at 0.7627 0.3353 0.4726; neighbours 4 O at 2.26–2.68 Å
Na ×4 at 0.6848 0.2114 0.7862; neighbours 4 O at 2.33–2.52 Å
Co ×4 at 0.8570 0.1489 0.1874; neighbours 3 O at 1.81–1.91 Å
O ×4 at 0.6901 0.9964 0.5448; neighbours 1 Co at 1.91 Å, 5 Na at 2.25–2.39 Å
O ×4 at 0.8093 0.5514 0.7316; neighbours 1 Co at 1.87 Å, 5 Na at 2.20–2.52 Å
O ×4 at 0.5199 0.4906 0.7736; neighbours 1 Co at 1.81 Å, 5 Na at 2.27–2.68 Å
Volume 115.8 Å³ per formula unit, formation energy -1118 kJ/mol